## Relaxed crystal structure (computed, ±3 kJ/mol per atom)

### Li3Mo2P3O14
Space group P2_1/c (No. 14), 176 atoms in the conventional cell
Cell: a = 15.089 Å, b = 8.052 Å, c = 17.861 Å, β = 103.12 °
Li ×4 at 0.6199 0.7757 0.2866; neighbours 5 O at 2.02–2.32 Å
Li ×4 at 0.8742 0.9458 0.6590; neighbours 4 O at 2.00–2.09 Å
Li ×4 at 0.2582 0.8566 0.0801; neighbours 4 O at 1.90–1.97 Å
Li ×4 at 0.9379 0.9108 0.8452; neighbours 4 O at 1.95–2.22 Å
Li ×4 at 0.7720 0.4436 0.2667; neighbours 4 O at 1.87–2.06 Å
Li ×4 at 0.6752 0.1701 0.6470; neighbours 5 O at 1.92–2.20 Å
Mo ×4 at 0.8207 0.0253 0.0848; neighbours 6 O at 1.71–2.24 Å
Mo ×4 at 0.3450 0.4733 0.0445; neighbours 6 O at 1.67–2.10 Å
Mo ×4 at 0.0775 0.4781 0.1432; neighbours 6 O at 1.66–2.20 Å
Mo ×4 at 0.4791 0.0439 0.8502; neighbours 6 O at 1.67–2.16 Å
P ×4 at 0.7959 0.6865 0.4147; neighbours 4 O at 1.51–1.56 Å
P ×4 at 0.9636 0.2754 0.2524; neighbours 3 O at 1.52–1.55 Å
P ×4 at 0.3927 0.8382 0.9813; neighbours 4 O at 1.52–1.55 Å
P ×4 at 0.1235 0.8721 0.4855; neighbours 4 O at 1.51–1.55 Å
P ×4 at 0.2992 0.2917 0.8725; neighbours 4 O at 1.52–1.56 Å
P ×4 at 0.3825 0.6893 0.2060; neighbours 4 O at 1.50–1.56 Å
O ×4 at 0.7436 0.5497 0.1653; neighbours 1 P at 1.52 Å, 3 Li at 1.96–2.04 Å
O ×4 at 0.2206 0.0335 0.1357; neighbours 1 P at 1.51 Å, 2 Li at 1.87–1.90 Å
O ×4 at 0.0504 0.3142 0.2234; neighbours 1 P at 1.55 Å, 1 Mo at 2.06 Å, 1 Li at 2.22 Å
O ×4 at 0.0689 0.9006 0.5469; neighbours 1 P at 1.53 Å, 1 Mo at 1.96 Å
O ×4 at 0.2069 0.5182 0.9969; neighbours 1 P at 1.51 Å, 1 Mo at 2.10 Å
O ×4 at 0.4359 0.4166 0.6582; neighbours 1 Mo at 1.67 Å, 1 Li at 2.11 Å
O ×4 at 0.3412 0.3150 0.9582; neighbours 1 P at 1.53 Å, 1 Mo at 1.99 Å
O ×4 at 0.0653 0.9826 0.8752; neighbours 1 Mo at 1.71 Å, 1 Li at 1.96 Å
O ×4 at 0.5980 0.0162 0.2564; neighbours 1 P at 1.55 Å, 1 Li at 2.02 Å, 1 Mo at 2.05 Å
O ×4 at 0.4507 0.0669 0.5937; neighbours 1 Mo at 1.67 Å
O ×4 at 0.3684 0.6514 0.9712; neighbours 1 P at 1.55 Å, 1 Mo at 2.03 Å, 1 Li at 2.07 Å
O ×4 at 0.4771 0.6419 0.5460; neighbours 1 P at 1.52 Å, 1 Mo at 1.98 Å
O ×4 at 0.1536 0.6883 0.4958; neighbours 1 P at 1.55 Å, 1 Li at 1.95 Å, 1 Mo at 2.05 Å
O ×4 at 0.1747 0.5473 0.1978; neighbours 1 Mo at 1.66 Å
O ×4 at 0.9984 0.1680 0.3250; neighbours 1 P at 1.55 Å, 1 Mo at 2.07 Å, 1 Li at 2.09 Å
O ×4 at 0.6316 0.7201 0.6685; neighbours 1 P at 1.52 Å, 1 Li at 2.16 Å, 1 Mo at 2.16 Å
O ×4 at 0.1172 0.2689 0.1018; neighbours 1 P at 1.56 Å, 1 Mo at 1.99 Å, 1 Li at 2.01 Å
O ×4 at 0.8193 0.8563 0.9994; neighbours 1 P at 1.51 Å, 1 Mo at 2.04 Å
O ×4 at 0.7135 0.8047 0.3924; neighbours 1 P at 1.54 Å, 1 Mo at 2.08 Å, 1 Li at 2.10 Å
O ×4 at 0.3293 0.7991 0.2476; neighbours 1 P at 1.50 Å, 2 Li at 1.89–1.92 Å
O ×4 at 0.7804 0.6640 0.6350; neighbours 1 P at 1.56 Å, 1 Mo at 1.94 Å
O ×4 at 0.2151 0.8208 0.8629; neighbours 1 Mo at 1.71 Å, 1 Li at 2.09 Å
O ×4 at 0.6712 0.1623 0.3785; neighbours 1 P at 1.56 Å, 1 Li at 1.94 Å, 1 Mo at 2.10 Å
O ×4 at 0.9071 0.4263 0.2630; neighbours 1 P at 1.52 Å, 3 Li at 1.95–2.08 Å
O ×4 at 0.4762 0.7658 0.2052; neighbours 1 P at 1.55 Å, 1 Mo at 2.02 Å, 1 Li at 2.32 Å
O ×4 at 0.0641 0.9041 0.4057; neighbours 1 P at 1.52 Å, 1 Li at 2.04 Å, 1 Mo at 2.20 Å
O ×4 at 0.4090 0.8846 0.9018; neighbours 1 P at 1.54 Å, 1 Mo at 2.01 Å, 1 Li at 2.20 Å
O ×4 at 0.6859 0.0610 0.0025; neighbours 1 P at 1.52 Å, 1 Li at 1.97 Å, 1 Mo at 2.24 Å
Volume 264.2 Å³ per formula unit, formation energy -4959 kJ/mol